Lowest-energy products of mixtures of solids, 0 K (calculated)

HoCl3 + GaCl3: no products of lower energy found

MnO + Lu2O3: no products of lower energy found

BaS + Li: no products of lower energy found

Np2O5 + CuO: no products of lower energy found

BaF2 + LiF → LiBaF3
Formation energies (kJ/mol): BaF2 −1214; LiF −620; LiBaF3 −1839.
ΔE = 1×(−1839) − 1×(−1214) − 1×(−620) = −5 ± 4 kJ/mol

As2S3 + 2 ThS2 → 2 AsS + Th2S5
Formation energies (kJ/mol): As2S3 −88; ThS2 −667; AsS −33; Th2S5 −1357.
ΔE = 2×(−33) + 1×(−1357) − 1×(−88) − 2×(−667) = −1 ± 20 kJ/mol

Yb2Se3 + Ho → HoSe + 2 YbSe
Formation energies (kJ/mol): Yb2Se3 −899; Ho 0; HoSe −390; YbSe −397.
ΔE = 1×(−390) + 2×(−397) − 1×(−899) − 1×(0) = −285 ± 20 kJ/mol

Dy2S3 + Fe: no products of lower energy found

GeF2 + 3 AgF → Ag + Ag2F + GeF4
Formation energies (kJ/mol): GeF2 −626.4; AgF −204.1; Ag 0.0; Ag2F −213.9; GeF4 −1236.2.
ΔE = 1×(0.0) + 1×(−213.9) + 1×(−1236.2) − 1×(−626.4) − 3×(−204.1) ≈ −211 ± 17 kJ/mol

MoCl6 + 6 Cs → Mo + 6 CsCl
Formation energies (kJ/mol): MoCl6 −522.4; Cs 0.0; Mo 0.0; CsCl −443.9.
ΔE = 1×(0.0) + 6×(−443.9) − 1×(−522.4) − 6×(0.0) ≈ −2141 ± 20 kJ/mol